Crystal structures (calculated, from a machine-learned potential, ±0.05 eV per atom)

MgFeTiV4O12
Space group C2 (No. 5), 38 atoms in the conventional cell
Cell: a = 10.575 Å, b = 8.430 Å, c = 5.673 Å, β = 110.59 °
Mg ×2 at 0.0000 0.2932 0.5000; neighbours 4 O at 1.99 Å
Ti ×2 at 0.0000 0.9159 0.5000; neighbours 6 O at 1.80–2.11 Å
V ×4 at 0.7802 0.4032 0.9614; neighbours 4 O at 1.68–1.79 Å
V ×4 at 0.7765 0.6052 0.4323; neighbours 5 O at 1.82–2.12 Å
Fe ×2 at 0.0000 0.0937 0.0000; neighbours 6 O at 2.09–2.14 Å
O ×4 at 0.6085 0.4285 0.8729; neighbours 1 V at 1.72 Å, 1 Ti at 2.02 Å, 1 Fe at 2.09 Å
O ×4 at 0.8093 0.2058 0.9324; neighbours 2 V at 1.71–2.12 Å, 1 Fe at 2.14 Å
O ×4 at 0.0895 0.1132 0.3912; neighbours 1 V at 1.91 Å, 1 Mg at 2.00 Å, 1 Fe at 2.09 Å, 1 Ti at 2.11 Å
O ×4 at 0.8423 0.5041 0.7717; neighbours 2 V at 1.68–1.99 Å
O ×4 at 0.8612 0.4444 0.2908; neighbours 2 V at 1.79–1.95 Å, 1 Mg at 1.99 Å
O ×4 at 0.8722 0.7877 0.5367; neighbours 1 Ti at 1.80 Å, 1 V at 1.82 Å
Volume 236.7 Å³ per formula unit, formation energy -47.21 eV per formula unit

MgPtZn2
Space group Pmmm (No. 47), 4 atoms in the conventional cell
Cell: a = 2.921 Å, b = 3.758 Å, c = 5.512 Å
Mg ×1 at 0.5000 0.0000 0.5000; neighbours 2 Pt at 2.76 Å, 8 Zn at 2.79 Å, 2 Mg at 2.92 Å
Zn ×2 at 0.0000 0.5000 0.2350; neighbours 4 Zn at 2.59–2.92 Å, 4 Pt at 2.71 Å, 4 Mg at 2.79 Å
Pt ×1 at 0.5000 0.0000 0.0000; neighbours 8 Zn at 2.71 Å, 2 Mg at 2.76 Å, 2 Pt at 2.92 Å
Volume 60.5 Å³ per formula unit, formation energy -1.51 eV per formula unit